## Crystal structure (calculated, machine-learned potential, ±0.03 eV/atom)

### Li2Ni5Si12O30
Space group P1 (No. 1), 98 atoms in the conventional cell
Cell: a = 10.031 Å, b = 10.042 Å, c = 14.139 Å, α = 89.91 °, β = 89.99 °, γ = 60.14 °
Li: neighbours 3 O at 1.96–2.13 Å
Si: neighbours 4 O at 1.57–1.67 Å
Ni: neighbours 4 to 6 O at 1.92–2.15 Å
O: neighbours 1 to 2 Si at 1.57–1.67 Å, 0 to 1 Li at 1.96–2.13 Å, 0 to 2 Ni at 1.92–2.15 Å
Volume 617.5 Å³ per formula unit, formation energy -2.699 eV/atom